Relaxed crystal structure (calculated, from a machine-learned potential, ±1.2 kcal/mol per atom)

Ho2PdZn
Space group Fm-3m (No. 225), 16 atoms in the conventional cell
Cell: a = 6.968 Å
Ho ×8 at 0.7500 0.7500 0.7500; neighbours 4 Zn at 3.02 Å, 4 Pd at 3.02 Å, 6 Ho at 3.48 Å
Zn ×4 at 0.5000 0.5000 0.5000; neighbours 8 Ho at 3.02 Å
Pd ×4 at 0.0000 0.0000 0.0000; neighbours 8 Ho at 3.02 Å
Volume 84.6 Å³ per formula unit, formation energy -57 kcal/mol
Same arrangement of atoms: BeFe2Si, Tm2RuAl, LiHo2Tc, Y2CuAu